## Crystal structures (calculated, ±3 kJ/mol per atom)

### YZr4O9
Space group P1 (No. 1), 14 atoms in the conventional cell
Cell: a = 5.167 Å, b = 6.100 Å, c = 6.229 Å, α = 80.48 °, β = 68.96 °, γ = 67.49 °
Y ×1 at 0.1880 0.3720 0.2077; neighbours 7 O at 2.22–2.40 Å
Zr ×1 at 0.4426 0.7950 0.4208; neighbours 7 O at 2.09–2.50 Å
Zr ×1 at 0.9484 0.0277 0.0028; neighbours 7 O at 2.05–2.27 Å
Zr ×1 at 0.8311 0.6156 0.7577; neighbours 7 O at 2.11–2.28 Å
Zr ×1 at 0.5496 0.2162 0.6367; neighbours 7 O at 2.03–2.43 Å
O ×1 at 0.8348 0.7138 0.0912; neighbours 3 Zr at 2.14–2.27 Å, 1 Y at 2.40 Å
O ×1 at 0.7624 0.4576 0.5005; neighbours 3 Zr at 2.06–2.20 Å, 1 Y at 2.23 Å
O ×1 at 0.5777 0.1066 0.3306; neighbours 3 Zr at 2.06–2.21 Å, 1 Y at 2.34 Å
O ×1 at 0.9231 0.9493 0.6880; neighbours 4 Zr at 2.08–2.50 Å
O ×1 at 0.4137 0.8646 0.7560; neighbours 4 Zr at 2.11–2.43 Å
O ×1 at 0.1837 0.9985 0.2168; neighbours 2 Zr at 2.05–2.09 Å, 1 Y at 2.28 Å
O ×1 at 0.2456 0.5343 0.4877; neighbours 3 Zr at 2.11–2.28 Å, 1 Y at 2.30 Å
O ×1 at 0.1368 0.3058 0.8737; neighbours 3 Zr at 2.03–2.17 Å, 1 Y at 2.31 Å
O ×1 at 0.6124 0.3427 0.9298; neighbours 3 Zr at 2.15–2.28 Å, 1 Y at 2.22 Å
Volume 169.2 Å³ per formula unit, formation energy -4990 kJ/mol

### RbW3O9
Space group P6_322 (No. 182), 26 atoms in the conventional cell
Cell: a = 7.383 Å, c = 7.561 Å
Rb ×2 at 0.0000 0.0000 0.2500; neighbours 18 O at 3.24–3.69 Å
W ×6 at 0.0000 0.4771 0.0000; neighbours 6 O at 1.84–2.01 Å
O ×12 at 0.2147 0.4189 0.9915; neighbours 2 W at 1.84–2.01 Å, 2 Rb at 3.24–3.32 Å
O ×6 at 0.0154 0.5077 0.2500; neighbours 2 W at 1.90 Å, 2 Rb at 3.69 Å
Volume 178.4 Å³ per formula unit, formation energy -2853 kJ/mol

### Mo2S3
Space group P2_1/m (No. 11), 10 atoms in the conventional cell
Cell: a = 6.089 Å, b = 3.179 Å, c = 8.586 Å, β = 102.39 °
Mo ×2 at 0.3114 0.7500 0.0113; neighbours 6 S at 2.36–2.63 Å, 2 Mo at 2.83 Å
Mo ×2 at 0.1093 0.7500 0.6260; neighbours 6 S at 2.32–2.57 Å, 2 Mo at 2.78 Å
S ×2 at 0.5048 0.7500 0.8013; neighbours 4 Mo at 2.36–2.55 Å
S ×2 at 0.9730 0.7500 0.1576; neighbours 5 Mo at 2.56–2.63 Å
S ×2 at 0.7254 0.7500 0.5173; neighbours 3 Mo at 2.32–2.36 Å
Volume 81.2 Å³ per formula unit, formation energy -392 kJ/mol